Crystal structures (calculated, from a machine-learned potential, ±3 kJ/mol per atom)

Al4SO18
Space group P1 (No. 1), 92 atoms in the conventional cell
Cell: a = 8.929 Å, b = 10.171 Å, c = 13.936 Å, α = 88.07 °, β = 85.08 °, γ = 86.85 °
Al: neighbours 4 to 6 O at 1.67–2.33 Å
S: neighbours 4 O at 1.41–1.57 Å
O: neighbours 0 to 3 Al at 1.67–2.33 Å, 0 to 2 O at 1.19–1.56 Å, 0 to 1 S at 1.41–1.57 Å
Volume 314.7 Å³ per formula unit, formation energy -3029 kJ/mol

Al2S3O12
Space group R-3c (No. 167), 102 atoms in the conventional cell
Cell: a = 8.187 Å, c = 20.951 Å
Al ×12 at 0.3333 0.6667 0.0227; neighbours 6 O at 1.86 Å
S ×18 at 0.2886 0.0000 0.2500; neighbours 4 O at 1.45 Å
O ×36 at 0.2030 0.0301 0.3067; neighbours 1 S at 1.46 Å, 1 Al at 1.87 Å
O ×36 at 0.3603 0.5004 0.0764; neighbours 1 S at 1.45 Å, 1 Al at 1.86 Å
Volume 202.7 Å³ per formula unit, formation energy -3514 kJ/mol
Same arrangement of atoms: Y2S3O12, Ho2S3O12, Co2S3O12, In2S3O12

AlSO10
Space group P2_1/c (No. 14), 48 atoms in the conventional cell
Cell: a = 7.683 Å, b = 10.958 Å, c = 9.922 Å, β = 119.66 °
Al ×4 at 0.3776 0.0384 0.3187; neighbours 5 O at 1.74–2.17 Å
S ×4 at 0.3794 0.7239 0.2457; neighbours 4 O at 1.42–1.62 Å
O ×4 at 0.4044 0.0177 0.5078; neighbours 2 Al at 1.80–1.81 Å
O ×4 at 0.7080 0.9642 0.0982; neighbours 1 O at 1.21 Å
O ×4 at 0.9872 0.1742 0.1347; neighbours 1 O at 1.20 Å
O ×4 at 0.2395 0.9301 0.1767; neighbours 1 O at 1.47 Å, 1 Al at 1.74 Å
O ×4 at 0.9097 0.6209 0.2461; neighbours 1 O at 1.20 Å, 1 Al at 2.17 Å
O ×4 at 0.5993 0.1448 0.8193; neighbours 1 O at 1.47 Å, 1 S at 1.62 Å
O ×4 at 0.8001 0.3337 0.8662; neighbours 1 S at 1.42 Å
O ×4 at 0.4382 0.3310 0.7514; neighbours 1 S at 1.51 Å, 1 Al at 1.74 Å
O ×4 at 0.5870 0.2598 0.6012; neighbours 1 S at 1.42 Å
O ×4 at 0.1805 0.3877 0.3144; neighbours 1 O at 1.21 Å
Volume 181.5 Å³ per formula unit, formation energy -1075 kJ/mol


Crystal structure (±0.7 kcal/mol per atom)

### ScAlS3O12
Space group P3 (No. 143), 102 atoms in the conventional cell
Cell: a = 8.312 Å, c = 21.940 Å
Sc ×1 at 0.6667 0.3333 0.8433; neighbours 6 O at 2.04–2.08 Å
Sc ×1 at 0.3333 0.6667 0.9826; neighbours 6 O at 2.07 Å
Sc ×1 at 0.0000 0.0000 0.0283; neighbours 6 O at 2.06 Å
Sc ×1 at 0.0000 0.0000 0.5259; neighbours 6 O at 2.06 Å
Sc ×1 at 0.0000 0.0000 0.3153; neighbours 6 O at 2.06 Å
Sc ×1 at 0.0000 0.0000 0.8083; neighbours 6 O at 2.06–2.09 Å
Al ×1 at 0.6667 0.3333 0.3534; neighbours 6 O at 1.88–1.89 Å
Al ×1 at 0.6667 0.3333 0.6341; neighbours 6 O at 1.88–1.91 Å
Al ×1 at 0.6667 0.3333 0.1503; neighbours 6 O at 1.86 Å
Al ×1 at 0.3333 0.6667 0.6821; neighbours 6 O at 1.84–1.87 Å
Al ×1 at 0.3333 0.6667 0.1960; neighbours 6 O at 1.87 Å
Al ×1 at 0.3333 0.6667 0.4779; neighbours 6 O at 1.88 Å
S ×3 at 0.9545 0.3489 0.2531; neighbours 4 O at 1.46 Å
S ×3 at 0.9563 0.6126 0.7377; neighbours 4 O at 1.46 Å
S ×3 at 0.6115 0.6548 0.5813; neighbours 4 O at 1.45 Å
S ×3 at 0.6154 0.9589 0.0939; neighbours 4 O at 1.46 Å
S ×3 at 0.2866 0.0006 0.9151; neighbours 4 O at 1.46 Å
S ×3 at 0.3022 0.3014 0.4187; neighbours 4 O at 1.46 Å
O ×3 at 0.8792 0.4038 0.3044; neighbours 1 S at 1.47 Å, 1 Al at 1.89 Å
O ×3 at 0.8935 0.4708 0.7855; neighbours 1 S at 1.46 Å, 1 Sc at 2.08 Å
O ×3 at 0.4666 0.3156 0.6817; neighbours 1 S at 1.47 Å, 1 Al at 1.91 Å
O ×3 at 0.4817 0.1442 0.1970; neighbours 1 S at 1.46 Å, 1 Al at 1.86 Å
O ×3 at 0.5051 0.6446 0.6350; neighbours 1 S at 1.45 Å, 1 Al at 1.84 Å
O ×3 at 0.5201 0.8551 0.1486; neighbours 1 S at 1.46 Å, 1 Al at 1.87 Å
O ×3 at 0.1136 0.6093 0.0403; neighbours 1 S at 1.46 Å, 1 Sc at 2.07 Å
O ×3 at 0.1394 0.4846 0.5256; neighbours 1 S at 1.46 Å, 1 Al at 1.88 Å
O ×3 at 0.2107 0.0251 0.9724; neighbours 1 S at 1.46 Å, 1 Sc at 2.06 Å
O ×3 at 0.2215 0.1948 0.4747; neighbours 1 S at 1.47 Å, 1 Sc at 2.07 Å
O ×3 at 0.7728 0.9370 0.3696; neighbours 1 S at 1.46 Å, 1 Sc at 2.07 Å
O ×3 at 0.7768 0.8570 0.8679; neighbours 1 S at 1.47 Å, 1 Sc at 2.09 Å
O ×3 at 0.7165 0.1801 0.4033; neighbours 1 S at 1.46 Å, 1 Al at 1.88 Å
O ×3 at 0.7481 0.5649 0.8957; neighbours 1 S at 1.46 Å, 1 Sc at 2.04 Å
O ×3 at 0.6379 0.4940 0.5804; neighbours 1 S at 1.46 Å, 1 Al at 1.88 Å
O ×3 at 0.6706 0.1544 0.1002; neighbours 1 S at 1.46 Å, 1 Al at 1.86 Å
O ×3 at 0.3142 0.4694 0.7287; neighbours 1 S at 1.46 Å, 1 Al at 1.87 Å
O ×3 at 0.3358 0.8491 0.2472; neighbours 1 S at 1.46 Å, 1 Al at 1.88 Å
O ×3 at 0.3603 0.8760 0.9251; neighbours 1 S at 1.46 Å, 1 Sc at 2.07 Å
O ×3 at 0.3563 0.4961 0.4274; neighbours 1 S at 1.46 Å, 1 Al at 1.88 Å
O ×3 at 0.0573 0.8382 0.0854; neighbours 1 S at 1.46 Å, 1 Sc at 2.06 Å
O ×3 at 0.0345 0.2090 0.5842; neighbours 1 S at 1.46 Å, 1 Sc at 2.06 Å
O ×3 at 0.9341 0.1663 0.2640; neighbours 1 S at 1.46 Å, 1 Sc at 2.06 Å
O ×3 at 0.9285 0.7659 0.7567; neighbours 1 S at 1.46 Å, 1 Sc at 2.06 Å
Volume 218.8 Å³ per formula unit, formation energy -882 kcal/mol